Polymorphs of Na3TbV2O8 (computed, ±7 meV/atom)

A) P-3m1, 204.6 Å³ per formula unit, energy above the lowest 75 meV/atom; a = 5.846 Å, c = 6.913 Å
   Na: 6 to 10 O at 2.16–2.95 Å
   Tb: 6 O at 2.23 Å
   V: 4 O at 1.64–1.74 Å
   O: 1 V at 1.64–1.74 Å, 1 to 4 Na at 2.16–2.95 Å, 0 to 1 Tb at 2.23 Å
B) Cc, 186.2 Å³ per formula unit, energy above the lowest 0 meV/atom; a = 29.187 Å, b = 5.513 Å, c = 13.892 Å, β = 91.4 °
   Na: 6 to 7 O at 2.26–3.03 Å
   Tb: 7 to 8 O at 2.25–3.24 Å
   V: 4 O at 1.68–1.74 Å
   O: 1 V at 1.68–1.74 Å, 0 to 2 Tb at 2.25–3.24 Å, 1 to 4 Na at 2.26–3.03 Å

* * *

Polymorphs of TbVO2 (±3 kJ/mol)

a) I4_1/amd, 53.3 Å³ per formula unit, energy above the lowest 50.0 kJ/mol
   Tb: 6 O at 2.32 Å
   V: 4 O at 2.13 Å
   O: 2 V at 2.13 Å, 3 Tb at 2.32 Å

b) C2, 59.2 Å³ per formula unit, energy above the lowest 0.0 kJ/mol
   Tb: 5 O at 2.23–2.48 Å
   Tb: 7 O at 2.26–3.04 Å
   V: 3 O at 1.90–2.62 Å, 2 V at 2.34–2.39 Å
   V: 2 O at 1.85 Å, 2 V at 2.34–2.39 Å
   O: 1 V at 1.93 Å, 3 Tb at 2.28–2.38 Å
   O: 2 V at 1.85–2.62 Å, 3 Tb at 2.23–3.04 Å
   O: 1 V at 1.90 Å, 3 Tb at 2.24–2.43 Å
   O: 1 V at 1.86 Å, 3 Tb at 2.26–2.48 Å

* * *

Polymorphs of BaSrTbWO6 (±6 kJ/mol)

a) P-1, 143.8 Å³ per formula unit, relative energy 0.7 kJ/mol; a = 5.881 Å, b = 5.898 Å, c = 8.292 Å, α = 89.9 °, β = 90.0 °, γ = 89.5 °
   Ba: 12 O at 2.73–3.42 Å
   Sr: 12 O at 2.58–3.33 Å
   Tb: 6 O at 2.23–2.25 Å
   W: 6 O at 1.96 Å
   O: 1 W at 1.96 Å, 1 Tb at 2.23–2.25 Å, 2 Sr at 2.58–3.33 Å, 2 Ba at 2.73–3.42 Å
b) P2/c, 144.0 Å³ per formula unit, relative energy 0.0 kJ/mol; a = 8.248 Å, b = 8.404 Å, c = 11.702 Å, β = 134.7 °
   Ba: 12 O at 2.75–3.23 Å
   Sr: 10 to 12 O at 2.54–3.34 Å
   Tb: 6 O at 2.22–2.27 Å
   W: 6 O at 1.94–2.00 Å
   O: 1 W at 1.94–2.00 Å, 1 Tb at 2.22–2.27 Å, 1 to 2 Sr at 2.54–3.34 Å, 2 Ba at 2.75–3.23 Å
c) F-43m, 145.5 Å³ per formula unit, relative energy 18.9 kJ/mol; a = 8.349 Å
   Ba: 12 O at 2.95 Å
   Sr: 12 O at 2.95 Å
   Tb: 6 O at 2.22 Å
   W: 6 O at 1.96 Å
   O: 1 W at 1.96 Å, 1 Tb at 2.22 Å, 2 Sr at 2.95 Å, 2 Ba at 2.95 Å

* * *

Polymorphs of Sr2TbWO6

A) P2_1/c, 139.1 Å³ per formula unit, relative energy 0.0 kJ/mol
   Sr: 10 O at 2.51–3.31 Å
   Tb: 6 O at 2.22–2.29 Å
   W: 6 O at 1.93–2.00 Å
   O: 1 W at 2.00 Å, 1 Tb at 2.22 Å, 3 Sr at 2.51–2.84 Å
   O: 1 W at 1.93 Å, 1 Tb at 2.29 Å, 3 Sr at 2.55–2.88 Å
   O: 1 W at 2.00 Å, 1 Tb at 2.23 Å, 4 Sr at 2.51–3.31 Å

B) Fm-3m, 142.7 Å³ per formula unit, relative energy 59.6 kJ/mol
   Sr: 12 O at 2.94 Å
   Tb: 6 O at 2.20 Å
   W: 6 O at 1.95 Å
   O: 1 W at 1.95 Å, 1 Tb at 2.20 Å, 4 Sr at 2.94 Å